Crystal structure (calculated, ±0.7 kcal/mol per atom)

### BaCoPrNbO6
Space group F-43m (No. 216), 40 atoms in the conventional cell
Cell: a = 7.997 Å
Ba ×4 at 0.0000 0.5000 0.0000; neighbours 12 O at 2.83 Å
Pr ×4 at 0.0000 0.5000 0.5000; neighbours 12 O at 2.83 Å
Nb ×4 at 0.7500 0.2500 0.7500; neighbours 6 O at 1.96 Å
Co ×4 at 0.2500 0.2500 0.7500; neighbours 6 O at 2.04 Å
O ×24 at 0.0047 0.7500 0.7500; neighbours 1 Nb at 1.96 Å, 1 Co at 2.04 Å, 2 Pr at 2.83 Å, 2 Ba at 2.83 Å
Volume 127.8 Å³ per formula unit, formation energy -661 kcal/mol